# Crystal structures of Sr2Ti2O5 (computed, ±6 kJ/mol)

A) Imma, 119.3 Å³ per formula unit, energy above the lowest 0.0 kJ/mol; a = 5.546 Å, b = 15.566 Å, c = 5.529 Å
   Sr (0.000, 0.882, 0.502): 10 O at 2.60–2.94 Å
   Ti (0.000, 0.500, 0.000): 6 O at 1.96–2.00 Å
   Ti (0.500, 0.750, 0.514): 4 O at 1.91 Å
   O (0.250, 0.507, 0.750): 2 Ti at 1.96 Å, 4 Sr at 2.61–2.77 Å
   O (0.500, 0.872, 0.467): 2 Ti at 1.92–2.00 Å, 4 Sr at 2.60–2.94 Å
   O (0.250, 0.750, 0.750): 2 Ti at 1.91 Å, 4 Sr at 2.83 Å

B) Cm, 117.1 Å³ per formula unit, energy above the lowest 6.8 kJ/mol; a = 7.938 Å, b = 7.577 Å, c = 3.892 Å, β = 90.0 °
   Sr (0.253, 0.500, 0.989): 10 O at 2.59–2.91 Å
   Sr (0.735, 0.500, 0.995): 10 O at 2.56–2.80 Å
   Ti (0.991, 0.256, 0.488): 5 O at 1.86–2.11 Å
   O (0.756, 0.745, 0.501): 2 Ti at 1.86–2.11 Å, 4 Sr at 2.68–2.77 Å
   O (0.004, 0.279, 0.006): 2 Ti at 1.89–2.03 Å, 4 Sr at 2.59–2.90 Å
   O (0.509, 0.500, 0.525): 2 Ti at 1.95 Å, 4 Sr at 2.56–2.91 Å

---

# Crystal structures of Sr2Ti6N2O11 (±3 kcal/mol)

a) Cm, 259.4 Å³ per formula unit, energy above the lowest 0.5 kcal/mol
   Sr: 8 O at 2.60–3.34 Å, 3 N at 2.89–3.29 Å
   Ti: 0 to 3 N at 1.80–1.95 Å, 3 to 6 O at 1.76–2.28 Å
   N: 2 to 3 Ti at 1.80–1.95 Å, 2 to 4 Sr at 2.89–3.29 Å
   O: 2 to 4 Ti at 1.76–2.28 Å, 0 to 2 Sr at 2.60–3.34 Å

b) Cm, 259.3 Å³ per formula unit, energy above the lowest 6.2 kcal/mol
   Sr: 9 to 11 O at 2.56–3.38 Å, 0 to 2 N at 2.63 Å
   Ti: 3 to 6 O at 1.73–2.34 Å, 0 to 3 N at 1.85–2.17 Å
   N: 2 to 4 Ti at 1.85–2.17 Å, 0 to 2 Sr at 2.63 Å
   O: 2 to 4 Ti at 1.73–2.34 Å, 0 to 4 Sr at 2.56–3.38 Å

c) Cm, 259.5 Å³ per formula unit, energy above the lowest 14.0 kcal/mol
   Sr: 2 N at 2.59–2.77 Å, 8 to 9 O at 2.61–3.37 Å
   Ti: 4 to 6 O at 1.75–2.41 Å, 0 to 2 N at 1.81–1.92 Å
   N: 2 Ti at 1.81–1.92 Å, 2 Sr at 2.59–2.77 Å
   O: 2 to 4 Ti at 1.75–2.41 Å, 0 to 4 Sr at 2.61–3.37 Å

d) Cm, 258.4 Å³ per formula unit, energy above the lowest 1.6 kcal/mol
   Sr: 7 to 11 O at 2.55–3.31 Å, 0 to 3 N at 2.71–3.18 Å
   Ti: 3 to 6 O at 1.76–2.37 Å, 0 to 3 N at 1.80–2.09 Å
   N: 2 to 4 Ti at 1.80–2.09 Å, 1 to 2 Sr at 2.71–3.18 Å
   O: 2 to 4 Ti at 1.76–2.37 Å, 0 to 4 Sr at 2.55–3.31 Å

e) Cm, 257.2 Å³ per formula unit, energy above the lowest 0.0 kcal/mol
   Sr: 10 O at 2.55–3.32 Å, 1 N at 3.10–3.24 Å
   Ti: 4 to 6 O at 1.75–2.36 Å, 0 to 2 N at 1.88–2.09 Å
   N: 3 to 4 Ti at 1.88–2.09 Å, 0 to 2 Sr at 3.10–3.24 Å
   O: 2 to 4 Ti at 1.75–2.36 Å, 0 to 4 Sr at 2.55–3.32 Å